Relaxed crystal structures (calculated, machine-learned potential, ±1.2 kcal/mol per atom)

### SrAl4O7
Space group C2/c (No. 15), 48 atoms in the conventional cell
Cell: a = 13.014 Å, b = 8.999 Å, c = 5.531 Å, β = 106.19 °
Sr ×4 at 0.5000 0.3108 0.7500; neighbours 7 O at 2.51–2.79 Å
Al ×8 at 0.6214 0.9403 0.7649; neighbours 4 O at 1.72–1.80 Å
Al ×8 at 0.1684 0.0869 0.7940; neighbours 4 O at 1.73–1.79 Å
O ×8 at 0.6904 0.9448 0.0967; neighbours 3 Al at 1.79 Å
O ×8 at 0.6246 0.7591 0.6694; neighbours 2 Al at 1.72 Å, 1 Sr at 2.51 Å
O ×8 at 0.1187 0.0378 0.0447; neighbours 2 Al at 1.74 Å, 2 Sr at 2.55–2.79 Å
O ×4 at 0.5000 0.9745 0.2500; neighbours 2 Al at 1.74 Å, 1 Sr at 2.57 Å
Volume 155.5 Å³ per formula unit, formation energy -962 kcal/mol

### ErIrGe
Space group Pnma (No. 62), 12 atoms in the conventional cell
Cell: a = 6.763 Å, b = 4.223 Å, c = 7.542 Å
Er ×4 at 0.4922 0.2500 0.8100; neighbours 6 Ge at 2.92–3.52 Å, 6 Ir at 3.00–3.23 Å, 6 Er at 3.50–4.22 Å
Ge ×4 at 0.7902 0.7500 0.8868; neighbours 4 Ir at 2.52–2.59 Å, 6 Er at 2.92–3.52 Å
Ir ×4 at 0.6597 0.7500 0.5638; neighbours 4 Ge at 2.52–2.59 Å, 6 Er at 3.00–3.23 Å, 2 Ir at 3.17 Å
Volume 53.8 Å³ per formula unit, formation energy -71 kcal/mol

---

Relaxed crystal structures (±0.05 eV per atom)

CaRh2Ge2
Space group I4/mmm (No. 139), 10 atoms in the conventional cell
Cell: a = 4.129 Å, c = 10.299 Å
Ca ×2 at 0.5000 0.5000 0.5000; neighbours 8 Ge at 3.19 Å, 8 Rh at 3.30 Å, 4 Ca at 4.13 Å
Ge ×4 at 0.5000 0.5000 0.8742; neighbours 4 Rh at 2.43 Å, 1 Ge at 2.59 Å, 4 Ca at 3.19 Å
Rh ×4 at 0.0000 0.5000 0.7500; neighbours 4 Ge at 2.43 Å, 4 Rh at 2.92 Å, 4 Ca at 3.30 Å
Volume 87.8 Å³ per formula unit, formation energy -4.06 eV per formula unit
Same arrangement of atoms: PrZn2Al2, CaZn2Si2, PuCu2Si2, SrCu2In2

CrN
Space group Fm-3m (No. 225), 8 atoms in the conventional cell
Cell: a = 4.132 Å
Cr ×4 at 0.0000 0.5000 0.5000; neighbours 6 N at 2.07 Å
N ×4 at 0.0000 0.5000 0.0000; neighbours 6 Cr at 2.07 Å
Volume 17.6 Å³ per formula unit, formation energy -1.21 eV per formula unit
Same arrangement of atoms: RhH, SrMg, KH, MgGa

Rb2CuNdI6
Space group Fm-3m (No. 225), 40 atoms in the conventional cell
Cell: a = 11.759 Å
Rb ×8 at 0.2500 0.2500 0.2500; neighbours 12 I at 4.16 Å
Nd ×4 at 0.0000 0.0000 0.0000; neighbours 6 I at 3.05 Å
Cu ×4 at 0.5000 0.0000 0.0000; neighbours 6 I at 2.83 Å
I ×24 at 0.7410 0.0000 0.0000; neighbours 1 Cu at 2.83 Å, 1 Nd at 3.05 Å, 4 Rb at 4.16 Å
Volume 406.5 Å³ per formula unit, formation energy -13.48 eV per formula unit
Same arrangement of atoms: Ba2YbTaO6, Ba2YbPaO6, Rb2AgTaI6, Pb2AlVO6

RuC6N9
Space group C2/c (No. 15), 64 atoms in the conventional cell
Cell: a = 6.605 Å, b = 13.863 Å, c = 10.138 Å, β = 103.93 °
Ru ×4 at 0.0000 0.7033 0.2500; neighbours 6 N at 2.03 Å
C ×8 at 0.6485 0.8494 0.2184; neighbours 2 N at 1.17–1.30 Å
C ×8 at 0.2375 0.8586 0.9382; neighbours 2 N at 1.17–1.29 Å
C ×8 at 0.5951 0.6039 0.0950; neighbours 2 N at 1.16–1.31 Å
N ×4 at 0.5000 0.8989 0.2500; neighbours 2 C at 1.30 Å
N ×8 at 0.7826 0.8075 0.1865; neighbours 1 C at 1.17 Å, 1 Ru at 2.03 Å
N ×8 at 0.0967 0.9093 0.9743; neighbours 2 C at 1.29–1.31 Å
N ×8 at 0.3721 0.8130 0.9117; neighbours 1 C at 1.17 Å, 1 Ru at 2.03 Å
N ×8 at 0.7675 0.6120 0.1564; neighbours 1 C at 1.16 Å, 1 Ru at 2.04 Å
Volume 225.2 Å³ per formula unit, formation energy 9.28 eV per formula unit

Mn12O5F19
Space group P1 (No. 1), 36 atoms in the conventional cell
Cell: a = 5.156 Å, b = 5.269 Å, c = 15.175 Å, α = 85.70 °, β = 87.42 °, γ = 82.66 °
Mn ×1 at 0.0705 0.0041 0.0083; neighbours 6 F at 2.10–2.31 Å, 1 O at 2.13 Å
Mn ×1 at 0.5432 0.9902 0.8493; neighbours 2 O at 1.81–1.92 Å, 3 F at 1.90–2.07 Å
Mn ×1 at 0.0425 0.0134 0.6715; neighbours 6 F at 2.12–2.26 Å, 1 O at 2.20 Å
Mn ×1 at 0.4692 0.0569 0.5133; neighbours 1 O at 1.80 Å, 6 F at 1.94–2.50 Å
Mn ×1 at 0.9668 0.9426 0.3316; neighbours 2 O at 1.86–1.93 Å, 4 F at 1.89–2.29 Å
Mn ×1 at 0.5534 0.9952 0.1659; neighbours 6 F at 2.07–2.35 Å, 1 O at 2.31 Å
Mn ×1 at 0.9702 0.4946 0.8351; neighbours 5 F at 2.07–2.29 Å, 1 O at 2.18 Å
Mn ×1 at 0.4447 0.4697 0.9898; neighbours 2 O at 1.80–1.93 Å, 4 F at 1.99–2.20 Å
Mn ×1 at 0.4622 0.4455 0.3307; neighbours 4 F at 1.85–2.29 Å, 2 O at 1.88–1.95 Å
Mn ×1 at 0.0008 0.5204 0.4967; neighbours 5 F at 2.04–2.55 Å, 2 O at 2.09 Å
Mn ×1 at 0.4814 0.4591 0.6578; neighbours 6 F at 2.04–2.43 Å, 1 O at 2.13 Å
Mn ×1 at 0.9459 0.4286 0.1801; neighbours 6 F at 2.06–2.49 Å, 1 O at 2.15 Å
O ×1 at 0.7241 0.2057 0.2734; neighbours 4 Mn at 1.93–2.31 Å
O ×1 at 0.3553 0.1848 0.9288; neighbours 3 Mn at 1.81–2.13 Å
O ×1 at 0.2490 0.2662 0.5788; neighbours 4 Mn at 1.80–2.20 Å
O ×1 at 0.1815 0.6607 0.3800; neighbours 3 Mn at 1.86–2.09 Å
O ×1 at 0.6094 0.6473 0.9032; neighbours 3 Mn at 1.80–2.18 Å
F ×1 at 0.3229 0.1730 0.7569; neighbours 3 Mn at 1.96–2.26 Å
F ×1 at 0.8598 0.1382 0.8955; neighbours 3 Mn at 2.07–2.16 Å
F ×1 at 0.2303 0.1567 0.4092; neighbours 4 Mn at 2.04–2.55 Å
F ×1 at 0.7427 0.1545 0.5832; neighbours 3 Mn at 1.94–2.29 Å
F ×1 at 0.2492 0.2795 0.0853; neighbours 4 Mn at 2.01–2.35 Å
F ×1 at 0.8139 0.3331 0.7325; neighbours 3 Mn at 2.07–2.17 Å
F ×1 at 0.6470 0.3937 0.4364; neighbours 3 Mn at 1.89–2.32 Å
F ×1 at 0.7473 0.2721 0.0770; neighbours 4 Mn at 2.18–2.31 Å
F ×1 at 0.2990 0.5011 0.2239; neighbours 2 Mn at 1.85–2.06 Å
F ×1 at 0.4105 0.7628 0.0665; neighbours 3 Mn at 1.99–2.22 Å
F ×1 at 0.2395 0.6806 0.7432; neighbours 3 Mn at 2.08–2.19 Å
F ×1 at 0.7307 0.6730 0.5868; neighbours 3 Mn at 2.04–2.50 Å
F ×1 at 0.7222 0.7073 0.2682; neighbours 4 Mn at 2.18–2.24 Å
F ×1 at 0.2357 0.7866 0.5630; neighbours 4 Mn at 2.06–2.43 Å
F ×1 at 0.0990 0.6638 0.9428; neighbours 3 Mn at 2.07–2.10 Å
F ×1 at 0.1974 0.0171 0.2353; neighbours 3 Mn at 1.89–2.49 Å
F ×1 at 0.7293 0.8894 0.4317; neighbours 3 Mn at 1.93–2.42 Å
F ×1 at 0.8926 0.7883 0.1108; neighbours 3 Mn at 2.09–2.11 Å
F ×1 at 0.7607 0.8441 0.7571; neighbours 3 Mn at 1.90–2.29 Å
Volume 407.5 Å³ per formula unit, formation energy -95.14 eV per formula unit

AgN4O3
Space group P1 (No. 1), 16 atoms in the conventional cell
Cell: a = 5.588 Å, b = 6.540 Å, c = 7.408 Å, α = 78.66 °, β = 74.89 °, γ = 76.39 °
Ag ×1 at 0.1362 0.3018 0.4409; neighbours 5 O at 2.37–2.66 Å, 1 N at 2.52 Å
Ag ×1 at 0.6850 0.8541 0.5294; neighbours 5 O at 2.35–2.65 Å, 1 N at 2.63 Å
N ×1 at 0.6581 0.1817 0.0472; neighbours 1 N at 1.10 Å
N ×1 at 0.4974 0.2372 0.1594; neighbours 1 N at 1.10 Å, 1 Ag at 2.52 Å
N ×1 at 0.2421 0.9551 0.9863; neighbours 1 N at 1.10 Å
N ×1 at 0.3874 0.9050 0.8633; neighbours 1 N at 1.10 Å, 1 Ag at 2.63 Å
N ×1 at 0.9899 0.5119 0.0338; neighbours 1 N at 1.10 Å
N ×1 at 0.9186 0.6390 0.9289; neighbours 1 N at 1.10 Å
N ×1 at 0.5967 0.3457 0.6062; neighbours 3 O at 1.24–1.27 Å
N ×1 at 0.2741 0.7591 0.3969; neighbours 3 O at 1.24–1.26 Å
O ×1 at 0.7026 0.4584 0.6645; neighbours 1 N at 1.24 Å, 2 Ag at 2.57–2.66 Å
O ×1 at 0.3647 0.3557 0.6562; neighbours 1 N at 1.24 Å, 1 Ag at 2.41 Å
O ×1 at 0.7315 0.2175 0.4932; neighbours 1 N at 1.27 Å, 2 Ag at 2.37–2.41 Å
O ×1 at 0.2353 0.8952 0.5053; neighbours 1 N at 1.26 Å, 2 Ag at 2.51–2.56 Å
O ×1 at 0.4917 0.6855 0.3158; neighbours 1 N at 1.24 Å, 1 Ag at 2.65 Å
O ×1 at 0.0886 0.6968 0.3729; neighbours 1 N at 1.26 Å, 2 Ag at 2.35–2.50 Å
Volume 125.7 Å³ per formula unit, formation energy -1.26 eV per formula unit